## Crystal structures (computed, ±0.07 eV per atom)

### LaRu2As2
Space group I4/mmm (No. 139), 10 atoms in the conventional cell
Cell: a = 4.178 Å, c = 10.471 Å
La ×2 at 0.5000 0.5000 0.5000; neighbours 10 As at 3.26–3.85 Å, 8 Ru at 3.35 Å, 4 La at 4.18 Å
As ×4 at 0.0000 0.0000 0.3681; neighbours 4 Ru at 2.43 Å, 1 As at 2.76 Å, 5 La at 3.26–3.85 Å
Ru ×4 at 0.0000 0.5000 0.2500; neighbours 4 As at 2.43 Å, 4 Ru at 2.95 Å, 4 La at 3.35 Å
Volume 91.4 Å³ per formula unit, formation energy -4.22 eV per formula unit

### YUGa4
Space group Pmmm (No. 47), 6 atoms in the conventional cell
Cell: a = 4.007 Å, b = 4.197 Å, c = 7.284 Å
Y ×1 at 0.0000 0.0000 0.0000; neighbours 12 Ga at 3.15 Å, 4 Y at 4.01–4.20 Å, 4 U at 4.20 Å
U ×1 at 0.0000 0.5000 0.5000; neighbours 12 Ga at 3.14 Å, 4 U at 4.01–4.20 Å, 4 Y at 4.20 Å
Ga ×2 at 0.5000 0.5000 0.8332; neighbours 3 Ga at 2.43 Å, 4 Y at 3.15 Å, 2 U at 3.15 Å
Ga ×2 at 0.5000 0.0000 0.3338; neighbours 3 Ga at 2.42 Å, 4 U at 3.14 Å, 2 Y at 3.15 Å
Volume 122.5 Å³ per formula unit, formation energy -3.41 eV per formula unit

### SrCuTe2O7
Space group Pbcm (No. 57), 44 atoms in the conventional cell
Cell: a = 7.120 Å, b = 14.962 Å, c = 5.430 Å
Sr ×4 at 0.2683 0.4595 0.2500; neighbours 10 O at 2.63–2.97 Å
Cu ×4 at 0.2431 0.6137 0.7500; neighbours 5 O at 1.93–2.33 Å
Te ×4 at 0.4966 0.6706 0.2500; neighbours 6 O at 1.88–1.98 Å
Te ×4 at 0.9865 0.6747 0.2500; neighbours 4 O at 1.85–2.15 Å
O ×4 at 0.7366 0.6101 0.2500; neighbours 2 Te at 1.93–2.02 Å, 2 Sr at 2.91 Å
O ×8 at 0.0435 0.5982 0.5080; neighbours 1 Te at 1.85 Å, 1 Cu at 1.95 Å, 2 Sr at 2.72–2.97 Å
O ×4 at 0.2637 0.7311 0.2500; neighbours 2 Te at 1.89–2.15 Å, 1 Cu at 2.33 Å
O ×8 at 0.4283 0.5893 0.4987; neighbours 1 Te at 1.88 Å, 1 Cu at 1.93 Å, 2 Sr at 2.63–2.66 Å
O ×4 at 0.6100 0.7500 0.0000; neighbours 2 Te at 1.98 Å
Volume 144.6 Å³ per formula unit, formation energy -17.67 eV per formula unit

### Rb2RuNCl5O3
Space group P2_1/c (No. 14), 48 atoms in the conventional cell
Cell: a = 10.821 Å, b = 6.989 Å, c = 15.111 Å, β = 97.66 °
Rb ×4 at 0.9351 0.9457 0.6563; neighbours 3 O at 2.88–3.38 Å, 8 Cl at 3.14–4.03 Å
Rb ×4 at 0.3096 0.9119 0.9268; neighbours 2 O at 3.07–3.47 Å, 8 Cl at 3.23–4.15 Å
Ru ×4 at 0.7108 0.6187 0.9039; neighbours 1 N at 1.74 Å, 1 O at 2.05 Å, 4 Cl at 2.36–2.38 Å
N ×4 at 0.4062 0.9656 0.6432; neighbours 1 O at 1.14 Å, 1 Ru at 1.74 Å
Cl ×4 at 0.6552 0.8817 0.5498; neighbours 1 Ru at 2.36 Å, 3 Rb at 3.27–3.74 Å
Cl ×4 at 0.7833 0.6260 0.7622; neighbours 1 Ru at 2.38 Å, 3 Rb at 3.26–3.38 Å
Cl ×4 at 0.1604 0.8529 0.5526; neighbours 1 Ru at 2.36 Å, 3 Rb at 3.14–3.48 Å
Cl ×4 at 0.3995 0.4097 0.6253; neighbours 1 Ru at 2.37 Å, 2 Rb at 3.27–3.35 Å
Cl ×4 at 0.0771 0.4333 0.6013; neighbours 2 O at 1.55–1.61 Å, 5 Rb at 3.68–4.15 Å
O ×4 at 0.8619 0.7776 0.9581; neighbours 1 Cl at 1.61 Å, 1 Ru at 2.05 Å, 2 Rb at 3.38–3.47 Å
O ×4 at 0.4702 0.8552 0.6811; neighbours 1 N at 1.14 Å
O ×4 at 0.0334 0.8534 0.8549; neighbours 1 Cl at 1.55 Å, 3 Rb at 2.88–3.12 Å
Volume 283.1 Å³ per formula unit, formation energy -11.59 eV per formula unit